Crystal structures (computed, ±1.2 kcal/mol per atom)

CrMn2Al
Space group Fm-3m (No. 225), 16 atoms in the conventional cell
Cell: a = 5.769 Å
Mn ×8 at 0.7500 0.7500 0.2500; neighbours 4 Cr at 2.50 Å, 4 Al at 2.50 Å, 6 Mn at 2.88 Å
Al ×4 at 0.0000 0.5000 0.0000; neighbours 8 Mn at 2.50 Å, 6 Cr at 2.88 Å
Cr ×4 at 0.0000 0.0000 0.0000; neighbours 8 Mn at 2.50 Å, 6 Al at 2.88 Å
Volume 48.0 Å³ per formula unit, formation energy -11 kcal/mol

---

Cr3MnAl2
Space group P4mm (No. 99), 6 atoms in the conventional cell
Cell: a = 2.953 Å, c = 8.634 Å
Mn ×1 at 0.5000 0.5000 0.1769; neighbours 5 Cr at 2.42–3.09 Å, 5 Al at 2.58–2.79 Å, 4 Mn at 2.95 Å
Al ×1 at 0.0000 0.0000 0.0017; neighbours 4 Mn at 2.58 Å, 6 Cr at 2.62–2.75 Å, 4 Al at 2.95 Å
Al ×1 at 0.5000 0.5000 0.4999; neighbours 9 Cr at 2.60–2.76 Å, 1 Mn at 2.79 Å, 4 Al at 2.95 Å
Cr ×1 at 0.0000 0.0000 0.6826; neighbours 9 Cr at 2.40–3.13 Å, 5 Al at 2.62–2.75 Å
Cr ×1 at 0.0000 0.0000 0.3196; neighbours 4 Mn at 2.42 Å, 5 Al at 2.60–2.75 Å, 5 Cr at 2.95–3.13 Å
Cr ×1 at 0.5000 0.5000 0.8193; neighbours 8 Cr at 2.40–2.95 Å, 5 Al at 2.62–2.76 Å, 1 Mn at 3.09 Å
Volume 75.3 Å³ per formula unit, formation energy -16 kcal/mol

---

AlCr2N3
Space group Cmcm (No. 63), 24 atoms in the conventional cell
Cell: a = 4.112 Å, b = 12.294 Å, c = 4.117 Å
Al ×4 at 0.0000 0.5817 0.2500; neighbours 6 N at 1.99–2.06 Å
Cr ×4 at 0.0000 0.2516 0.2500; neighbours 6 N at 2.06–2.07 Å
Cr ×4 at 0.5000 0.4132 0.2500; neighbours 6 N at 2.06–2.09 Å
N ×4 at 0.0000 0.2560 0.7500; neighbours 1 Al at 2.00 Å, 5 Cr at 2.06–2.08 Å
N ×4 at 0.5000 0.4171 0.7500; neighbours 2 Al at 2.06 Å, 4 Cr at 2.06–2.09 Å
N ×4 at 0.0000 0.5802 0.7500; neighbours 3 Al at 1.99–2.06 Å, 3 Cr at 2.06 Å
Volume 52.0 Å³ per formula unit, formation energy -120 kcal/mol

---

Polymorphs of Li4AlCr3O8 (±10 kJ/mol)

a) P-1, 135.2 Å³ per formula unit, energy above the lowest 0.0 kJ/mol
   Li: 6 O at 2.08–2.18 Å
   Al: 6 O at 1.91 Å
   Cr: 6 O at 1.98 Å
   O: 1 to 3 Cr at 1.98 Å, 3 Li at 2.08–2.18 Å, 0 to 2 Al at 1.91 Å

b) P2/m, 135.3 Å³ per formula unit, energy above the lowest 0.7 kJ/mol
   Li: 6 O at 2.09–2.17 Å
   Al: 6 O at 1.91 Å
   Cr: 6 O at 1.98 Å
   O: 0 to 1 Al at 1.91 Å, 2 to 3 Cr at 1.98 Å, 3 Li at 2.09–2.17 Å

c) C2/m, 135.3 Å³ per formula unit, energy above the lowest 1.1 kJ/mol
   Li: 6 O at 2.09–2.16 Å
   Al: 6 O at 1.91 Å
   Cr: 6 O at 1.98 Å
   O: 0 to 1 Al at 1.91 Å, 2 to 3 Cr at 1.98 Å, 3 Li at 2.09–2.16 Å

d) R-3m, 135.4 Å³ per formula unit, energy above the lowest 2.8 kJ/mol
   Li: 6 O at 2.10–2.16 Å
   Al: 6 O at 1.92 Å
   Cr: 6 O at 1.98 Å
   O: 2 to 3 Cr at 1.98 Å, 3 Li at 2.10–2.16 Å, 0 to 1 Al at 1.92 Å

e) C2/m, 135.3 Å³ per formula unit, energy above the lowest 2.2 kJ/mol
   Li: 6 O at 2.09–2.16 Å
   Al: 6 O at 1.92 Å
   Cr: 6 O at 1.98 Å
   O: 2 to 3 Cr at 1.98 Å, 3 Li at 2.09–2.16 Å, 0 to 1 Al at 1.92 Å

---

Polymorphs of Mg16CrAl12 (±7 meV/atom)

A) I-43m, 568.3 Å³ per formula unit, relative energy 9 meV/atom
   Mg: 5 to 6 Al at 2.89–3.14 Å, 3 to 7 Mg at 3.04–3.13 Å, 0 to 1 Cr at 3.04 Å
   Al: 3 Al at 2.67–2.73 Å, 7 Mg at 2.89–3.14 Å, 1 Cr at 3.17 Å
   Cr: 4 Mg at 3.04 Å, 12 Al at 3.17 Å
B) R3m, 567.5 Å³ per formula unit, relative energy 0 meV/atom
   Mg: 5 to 12 Al at 2.87–3.22 Å, 3 to 8 Mg at 3.01–3.51 Å, 0 to 1 Cr at 2.83–3.06 Å
   Al: 3 Al at 2.66–2.77 Å, 7 to 8 Mg at 2.87–3.22 Å, 0 to 1 Cr at 2.89 Å
   Cr: 4 Mg at 2.83–3.06 Å, 6 Al at 2.89 Å

---

Polymorphs of Mg14CrAl (±10 kJ/mol)

A) P-6m2, 344.7 Å³ per formula unit, energy above the lowest 3.5 kJ/mol; a = 6.276 Å, c = 10.105 Å
   Mg: 10 to 12 Mg at 3.07–3.20 Å, 0 to 2 Al at 3.09–3.14 Å, 0 to 2 Cr at 3.08–3.14 Å
   Al: 12 Mg at 3.09–3.14 Å
   Cr: 12 Mg at 3.08–3.14 Å

B) Amm2, 344.4 Å³ per formula unit, energy above the lowest 0.0 kJ/mol; a = 10.157 Å, b = 6.243 Å, c = 10.863 Å
   Mg: 8 to 12 Mg at 3.06–3.21 Å, 0 to 2 Cr at 3.02–3.17 Å, 0 to 2 Al at 3.03–3.17 Å
   Al: 10 Mg at 3.03–3.17 Å, 2 Cr at 3.12 Å
   Cr: 10 Mg at 3.02–3.17 Å, 2 Al at 3.12 Å

---

Crystal structure (±0.03 eV/atom)

### BaCrF6
Space group C2/m (No. 12), 16 atoms in the conventional cell
Cell: a = 6.389 Å, b = 7.375 Å, c = 4.737 Å, β = 102.73 °
Ba ×2 at 0.5000 0.0000 0.0000
Cr ×2 at 0.5000 0.5000 0.5000
F ×8 at 0.4052 0.3300 0.2299
F ×4 at 0.2715 0.0000 0.4227
Volume 108.9 Å³ per formula unit, formation energy -3.250 eV/atom

---

Crystal structures (±3 kJ/mol per atom)

Ba2CrSnO6
Space group I4/mmm (No. 139), 20 atoms in the conventional cell
Cell: a = 5.634 Å, c = 8.092 Å
Ba ×4; neighbours 12 O at 2.82–2.84 Å
Cr ×2; neighbours 6 O at 1.91–2.01 Å
Sn ×2; neighbours 6 O at 2.04–2.07 Å
O ×8; neighbours 1 Cr at 1.91 Å, 1 Sn at 2.07 Å, 4 Ba at 2.84 Å
O ×4; neighbours 1 Cr at 2.01 Å, 1 Sn at 2.04 Å, 4 Ba at 2.82 Å
Volume 128.4 Å³ per formula unit, formation energy -2468 kJ/mol
Same arrangement of atoms: Rb2HgAuBr6, Sr2MnTaO6, Sr2FeTiO6, Rb2NaNiF6

Ba2SrCrO6
Space group P-1 (No. 2), 40 atoms in the conventional cell
Cell: a = 8.223 Å, b = 8.411 Å, c = 8.645 Å, α = 89.79 °, β = 89.95 °, γ = 89.87 °
Ba ×2; neighbours 12 O at 2.69–3.52 Å
Ba ×2; neighbours 12 O at 2.63–3.34 Å
Ba ×2; neighbours 12 O at 2.66–3.47 Å
Ba ×2; neighbours 12 O at 2.64–3.32 Å
Sr ×2; neighbours 6 O at 2.32–2.42 Å
Sr ×2; neighbours 6 O at 2.32–2.42 Å
Cr ×2; neighbours 6 O at 1.73–2.22 Å
Cr ×2; neighbours 6 O at 1.73–2.22 Å
O ×2; neighbours 1 Cr at 1.78 Å, 1 Sr at 2.38 Å, 4 Ba at 2.69–3.47 Å
O ×2; neighbours 1 Cr at 1.78 Å, 1 Sr at 2.38 Å, 4 Ba at 2.66–3.52 Å
O ×2; neighbours 1 Cr at 2.22 Å, 1 Sr at 2.32 Å, 4 Ba at 2.64–2.98 Å
O ×2; neighbours 1 Cr at 1.73 Å, 1 Sr at 2.42 Å, 4 Ba at 2.89–3.32 Å
O ×2; neighbours 1 Cr at 1.95 Å, 1 Sr at 2.35 Å, 4 Ba at 2.86–3.01 Å
O ×2; neighbours 1 Cr at 1.75 Å, 1 Sr at 2.42 Å, 4 Ba at 2.93–3.24 Å
O ×2; neighbours 1 Cr at 1.94 Å, 1 Sr at 2.34 Å, 4 Ba at 2.84–3.09 Å
O ×2; neighbours 1 Cr at 1.75 Å, 1 Sr at 2.42 Å, 4 Ba at 2.86–3.30 Å
O ×2; neighbours 1 Cr at 1.77 Å, 1 Sr at 2.38 Å, 4 Ba at 2.89–3.21 Å
O ×2; neighbours 1 Cr at 1.76 Å, 1 Sr at 2.39 Å, 4 Ba at 2.92–3.20 Å
O ×2; neighbours 1 Cr at 1.73 Å, 1 Sr at 2.42 Å, 4 Ba at 2.85–3.34 Å
O ×2; neighbours 1 Cr at 2.22 Å, 1 Sr at 2.32 Å, 4 Ba at 2.63–3.02 Å
Volume 149.5 Å³ per formula unit, formation energy -2455 kJ/mol

BaSrYCrO6
Space group F-43m (No. 216), 40 atoms in the conventional cell
Cell: a = 8.124 Å
Ba ×4; neighbours 12 O at 2.88 Å
Sr ×4; neighbours 12 O at 2.88 Å
Y ×4; neighbours 6 O at 2.20 Å
Cr ×4; neighbours 6 O at 1.87 Å
O ×24; neighbours 1 Cr at 1.87 Å, 1 Y at 2.20 Å, 2 Sr at 2.88 Å, 2 Ba at 2.88 Å
Volume 134.0 Å³ per formula unit, formation energy -2813 kJ/mol
Same arrangement of atoms: SrGdZrTiO6, SrMgEuWO6, KSmTiSnO6, KNdZrTiO6

Ba2CrTaO6
Space group P6_3/mmc (No. 194), 40 atoms in the conventional cell
Cell: a = 5.719 Å, c = 18.753 Å
Ba ×2; neighbours 12 O at 2.82–2.86 Å
Ba ×2; neighbours 12 O at 2.86–2.91 Å
Ba ×4; neighbours 12 O at 2.72–3.12 Å
Ta ×4; neighbours 6 O at 1.94–2.04 Å
Cr ×4; neighbours 6 O at 1.95–2.05 Å, 1 Cr at 2.50 Å
O ×12; neighbours 1 Ta at 1.94 Å, 1 Cr at 2.05 Å, 4 Ba at 2.82–2.91 Å
O ×6; neighbours 2 Cr at 1.95 Å, 4 Ba at 2.72–2.86 Å
O ×6; neighbours 2 Ta at 2.04 Å, 4 Ba at 2.86–3.12 Å
Volume 132.8 Å³ per formula unit, formation energy -3041 kJ/mol
Same arrangement of atoms: Ba2FeNbO6, Ba2CrNbO6

---

Polymorphs of BaMg6CrO8 (±2 kcal/mol)

1) P4/mmm, 182.8 Å³ per formula unit, energy above the lowest 69.4 kcal/mol
   Ba: 6 O at 2.30–2.44 Å
   Mg: 6 O at 1.88–2.30 Å
   Cr: 6 O at 2.17–2.30 Å
   O: 2 to 6 Mg at 1.88–2.30 Å, 0 to 2 Ba at 2.30–2.44 Å, 0 to 2 Cr at 2.17–2.30 Å

2) Amm2, 186.0 Å³ per formula unit, energy above the lowest 0.0 kcal/mol
   Ba: 10 O at 2.70–3.62 Å
   Mg: 4 to 6 O at 1.98–2.41 Å
   Cr: 6 O at 1.96–2.09 Å
   O: 0 to 2 Cr at 1.96–2.09 Å, 2 to 6 Mg at 1.98–2.41 Å, 0 to 4 Ba at 2.70–3.62 Å

---

Crystal structures (±0.9 kcal/mol per atom)

### Ba2Cr2Ti4O13
Space group C2/m (No. 12), 42 atoms in the conventional cell
Cell: a = 14.830 Å, b = 3.898 Å, c = 9.078 Å, β = 98.06 °
Ba ×4 at 0.0524 0.5000 0.2736
Ti ×4 at 0.3753 0.5000 0.4117
Ti ×4 at 0.3338 0.5000 0.0626
Cr ×4 at 0.2558 0.5000 0.7416
O ×2 at 0.0000 0.0000 0.5000
O ×4 at 0.1991 0.5000 0.9295
O ×4 at 0.3711 0.5000 0.8806
O ×4 at 0.3291 0.5000 0.5812
O ×4 at 0.1322 0.5000 0.6172
O ×4 at 0.4321 0.5000 0.1975
O ×4 at 0.2618 0.5000 0.2551
Volume 259.8 Å³ per formula unit, formation energy -1525 kcal/mol

### Tl2Ba2Cr3O10
Space group Pm (No. 6), 17 atoms in the conventional cell
Cell: a = 3.866 Å, b = 3.827 Å, c = 15.872 Å, β = 90.14 °
Ba ×1 at 0.2392 0.5000 0.7404
Ba ×1 at 0.7328 0.0000 0.2608
Tl ×1 at 0.6799 0.0000 0.5720
Tl ×1 at 0.1777 0.5000 0.4280
Cr ×1 at 0.2185 0.5000 0.1298
Cr ×1 at 0.7407 0.0000 0.8724
Cr ×1 at 0.2422 0.0000 0.0006
O ×1 at 0.2382 0.0000 0.1274
O ×1 at 0.2446 0.5000 0.2981
O ×1 at 0.7444 0.5000 0.1550
O ×1 at 0.8404 0.0000 0.4435
O ×1 at 0.7416 0.0000 0.9826
O ×1 at 0.2407 0.0000 0.8742
O ×1 at 0.7488 0.0000 0.7014
O ×1 at 0.7401 0.5000 0.8455
O ×1 at 0.3417 0.5000 0.5566
O ×1 at 0.2390 0.5000 0.0187
Volume 234.8 Å³ per formula unit, formation energy -745 kcal/mol

### Tl2Ba2Zn3Cr4O12
Space group Cm (No. 8), 46 atoms in the conventional cell
Cell: a = 39.968 Å, b = 4.051 Å, c = 3.856 Å, β = 93.34 °
Ba ×2 at 0.6668 0.5000 0.3584
Ba ×2 at 0.8402 0.0000 0.6948
Tl ×2 at 0.7313 0.0000 0.7182
Tl ×2 at 0.7748 0.5000 0.2833
Zn ×2 at 0.5815 0.5000 0.3149
Zn ×2 at 0.9181 0.0000 0.7001
Zn ×2 at 0.5137 0.5000 0.7732
Cr ×2 at 0.5210 0.0000 0.2778
Cr ×2 at 0.9002 0.5000 0.1996
Cr ×2 at 0.6080 0.0000 0.8299
Cr ×2 at 0.9619 0.5000 0.7418
O ×2 at 0.9100 0.5000 0.7060
O ×2 at 0.5139 0.0000 0.7735
O ×2 at 0.7190 0.5000 0.9970
O ×2 at 0.9658 0.0000 0.7432
O ×2 at 0.7839 0.0000 0.9897
O ×2 at 0.5997 0.5000 0.8262
O ×2 at 0.5966 0.0000 0.3232
O ×2 at 0.8528 0.5000 0.1781
O ×2 at 0.8999 0.0000 0.1919
O ×2 at 0.5318 0.5000 0.2843
O ×2 at 0.9560 0.5000 0.2375
O ×2 at 0.6536 0.0000 0.8573
Volume 311.7 Å³ per formula unit, formation energy -973 kcal/mol

### Ba2CrUO6
Space group Fm-3m (No. 225), 40 atoms in the conventional cell
Cell: a = 8.282 Å
Ba ×8 at 0.7500 0.2500 0.7500
U ×4 at 0.0000 0.5000 0.5000
Cr ×4 at 0.0000 0.0000 0.5000
O ×24 at 0.7577 0.0000 0.5000
Volume 142.0 Å³ per formula unit, formation energy -750 kcal/mol
Same arrangement of atoms: TbEu2SbO6, Sr2YbReO6, Rb2AgScF6, Cs2CuLaCl6

---

Polymorphs of Ba3Cr2N4 (±1.4 kcal/mol)

a) C2/c, 154.4 Å³ per formula unit, relative energy 28.9 kcal/mol; a = 12.083 Å, b = 8.936 Å, c = 5.731 Å, β = 93.7 °
   Ba (0.625, 0.369, 0.555): 7 N at 2.70–3.26 Å
   Ba (0.500, 0.100, 0.250): 6 N at 2.70–3.10 Å
   Cr (0.289, 0.875, 0.068): 4 N at 1.88–1.94 Å, 1 Cr at 2.54 Å
   N (0.640, 0.307, 0.030): 2 Cr at 1.90–1.94 Å, 5 Ba at 2.77–3.26 Å
   N (0.312, 0.962, 0.366): 2 Cr at 1.88 Å, 5 Ba at 2.70–3.17 Å

b) Pnna, 154.6 Å³ per formula unit, relative energy 0.0 kcal/mol; a = 6.108 Å, b = 10.124 Å, c = 10.002 Å
   Ba (0.621, 0.158, 0.417): 6 N at 2.64–3.29 Å
   Ba (0.750, 0.500, 0.405): 6 N at 2.82–3.06 Å
   Cr (0.750, 0.500, 0.736): 4 N at 1.86–1.88 Å, 2 Cr at 2.59 Å
   Cr (0.664, 0.250, 0.750): 4 N at 1.92–1.97 Å, 2 Cr at 2.59 Å
   N (0.851, 0.355, 0.637): 2 Cr at 1.88–1.92 Å, 5 Ba at 2.64–3.29 Å
   N (0.534, 0.409, 0.830): 2 Cr at 1.86–1.97 Å, 4 Ba at 2.68–3.06 Å

---

Polymorphs of BaCaCrF7 (±6 kJ/mol)

a) P2/c, 137.8 Å³ per formula unit, energy above the lowest 0.0 kJ/mol
   Ba: 12 F at 2.56–3.38 Å
   Ca: 8 F at 2.23–2.42 Å
   Cr: 6 F at 1.86–1.93 Å
   F: 0 to 1 Cr at 1.86–1.93 Å, 1 to 3 Ba at 2.56–3.38 Å, 0 to 2 Ca at 2.23–2.42 Å
b) P2_1/c, 139.6 Å³ per formula unit, energy above the lowest 30.2 kJ/mol
   Ba: 11 F at 2.56–3.20 Å
   Ca: 8 F at 2.19–3.03 Å
   Cr: 6 F at 1.88–1.92 Å
   F: 0 to 1 Cr at 1.88–1.92 Å, 0 to 2 Ca at 2.19–3.03 Å, 0 to 2 Ba at 2.56–3.20 Å